# Lowest-energy products of mixtures of solids, 0 K (computed)

ZrO2 + MnO: no products of lower energy found
2 CrI3 + 3 Cd = 2 Cr + 3 CdI2   −39 ± 5 kcal/mol
IrS2 + Ga2S3: no products of lower energy found
CoI2 + ErI3: no products of lower energy found
BeSe + ThSe2: no products of lower energy found
As2O3 + H2O: no products of lower energy found
GeCl4 + LiCl: no products of lower energy found
NdN + ScN: no products of lower energy found
3 ZnSe + 2 Dy = 3 Zn + Dy2Se3   −123 ± 7 kcal/mol
ThO2 + Cd: no products of lower energy found

* * *

3 WO2 + 4 Er → 3 W + 2 Er2O3
Formation energies (kJ/mol): WO2 -593; Er 0; W 0; Er2O3 -1899.
ΔE = 3×(0) + 2×(-1899) − 3×(-593) − 4×(0) = -2019 ± 20 kJ/mol

PuO2 + Bi2O3: no products of lower energy found

2 BeO + GeO2 → Be2GeO4
Formation energies (kJ/mol): BeO -611; GeO2 -580; Be2GeO4 -1809.
ΔE = 1×(-1809) − 2×(-611) − 1×(-580) = -7 ± 11 kJ/mol

MgI2 + ScI3: no products of lower energy found

* * *

CeO2 + Cr2O3: no products of lower energy found
ZnS + Gd2S3: no products of lower energy found